Relaxed crystal structures (calculated, ±0.7 kcal/mol per atom)

### CdCu2Cr6O12
Space group Imm2 (No. 44), 84 atoms in the conventional cell
Cell: a = 6.060 Å, b = 18.182 Å, c = 7.977 Å
Cr ×4 at 0.5000 0.2507 0.1233; neighbours 6 O at 1.96–2.01 Å
Cr ×4 at 0.5000 0.9176 0.1316; neighbours 6 O at 1.93–2.01 Å
Cr ×4 at 0.0000 0.0817 0.6217; neighbours 6 O at 1.97–2.02 Å
Cr ×8 at 0.7514 0.8347 0.3709; neighbours 6 O at 1.95–2.02 Å
Cr ×4 at 0.2470 0.0000 0.8816; neighbours 6 O at 1.97–2.01 Å
Cd ×4 at 0.5000 0.1650 0.7505; neighbours 4 O at 2.09 Å
Cu ×2 at 0.0000 0.0000 0.2487; neighbours 4 O at 1.96 Å
Cu ×4 at 0.5000 0.3332 0.5022; neighbours 4 O at 1.98–2.01 Å
Cu ×2 at 0.5000 0.0000 0.4960; neighbours 4 O at 1.96–2.01 Å
O ×8 at 0.2054 0.1654 0.6125; neighbours 3 Cr at 1.95–1.97 Å, 1 Cd at 2.10 Å
O ×4 at 0.7163 0.0000 0.1319; neighbours 1 Cu at 1.96 Å, 3 Cr at 1.99–2.01 Å
O ×8 at 0.7142 0.8334 0.1220; neighbours 1 Cu at 1.98 Å, 3 Cr at 2.00 Å
O ×4 at 0.2190 0.0000 0.6303; neighbours 3 Cr at 1.99–2.01 Å, 1 Cu at 2.01 Å
O ×4 at 0.5000 0.2657 0.8799; neighbours 3 Cr at 1.96 Å, 1 Cd at 2.10 Å
O ×4 at 0.5000 0.9322 0.8916; neighbours 3 Cr at 1.93–1.97 Å, 1 Cd at 2.09 Å
O ×4 at 0.0000 0.0933 0.3717; neighbours 1 Cu at 1.96 Å, 3 Cr at 2.00 Å
O ×4 at 0.5000 0.9051 0.3787; neighbours 1 Cu at 1.96 Å, 3 Cr at 1.98 Å
O ×4 at 0.0000 0.0726 0.8740; neighbours 1 Cu at 2.00 Å, 3 Cr at 2.00–2.02 Å
O ×4 at 0.5000 0.2381 0.3731; neighbours 3 Cr at 2.01 Å, 1 Cu at 2.01 Å
Volume 219.7 Å³ per formula unit, formation energy -955 kcal/mol

---

### CdCu3CrSe4
Space group P-43m (No. 215), 9 atoms in the conventional cell
Cell: a = 5.767 Å
Cr ×1 at 0.5000 0.5000 0.5000; neighbours 4 Se at 2.39 Å
Cd ×1 at 0.0000 0.0000 0.0000; neighbours 4 Se at 2.61 Å
Cu ×3 at 0.5000 0.0000 0.5000; neighbours 4 Se at 2.46 Å
Se ×4 at 0.7389 0.7389 0.7389; neighbours 1 Cr at 2.39 Å, 3 Cu at 2.46 Å, 1 Cd at 2.61 Å
Volume 191.8 Å³ per formula unit, formation energy -68 kcal/mol
Same arrangement of atoms: CaCu3YSe4, Cu3PbInSe4, RbCu3HfSe4, ZnCu3NiSe4

---

### CdCr3F6
Space group Pm (No. 6), 10 atoms in the conventional cell
Cell: a = 4.969 Å, b = 3.016 Å, c = 10.650 Å, β = 101.98 °
Cr ×1 at 0.1314 0.5000 0.4827; neighbours 5 F at 2.00–2.34 Å
Cr ×1 at 0.3264 0.0000 0.7853; neighbours 5 F at 1.98–2.41 Å
Cr ×1 at 0.5240 0.0000 0.2296; neighbours 5 F at 1.98–2.32 Å
Cd ×1 at 0.0485 0.5000 0.0061; neighbours 2 Cd at 3.02 Å
F ×1 at 0.3542 0.5000 0.3091; neighbours 3 Cr at 2.00–2.34 Å
F ×1 at 0.7010 0.5000 0.1577; neighbours 2 Cr at 1.98 Å
F ×1 at 0.8902 0.0000 0.4044; neighbours 3 Cr at 2.00–2.32 Å
F ×1 at 0.3678 0.0000 0.5641; neighbours 3 Cr at 2.00–2.41 Å
F ×1 at 0.5715 0.5000 0.8528; neighbours 2 Cr at 1.98 Å
F ×1 at 0.0850 0.5000 0.7081; neighbours 2 Cr at 1.99 Å
Volume 156.1 Å³ per formula unit, formation energy -522 kcal/mol